## SrCa2I6 polymorphs (calculated, from a machine-learned potential, ±1.4 kcal/mol)

a) P-31m, 377.6 Å³ per formula unit, relative energy 0.0 kcal/mol; a = 7.842 Å, c = 7.090 Å
   Sr: 6 I at 3.26 Å
   Ca: 6 I at 3.11 Å
   I: 2 Ca at 3.11 Å, 1 Sr at 3.26 Å
b) P321, 374.4 Å³ per formula unit, relative energy 2.3 kcal/mol; a = 13.577 Å, c = 7.037 Å
   Sr: 6 I at 3.23 Å
   Ca: 6 I at 3.12–3.14 Å
   I: 2 Ca at 3.12–3.14 Å, 1 Sr at 3.23 Å
c) P2_1/c, 376.9 Å³ per formula unit, relative energy 0.7 kcal/mol; a = 8.868 Å, b = 7.150 Å, c = 24.090 Å, β = 99.3 °
   Sr: 6 I at 3.23–3.27 Å
   Ca: 6 I at 3.09–3.16 Å
   I: 1 to 3 Ca at 3.09–3.16 Å, 0 to 2 Sr at 3.23–3.27 Å


## Solid-state reactions, energies at 0 K

2 SrI2 + ZrBr4 → 2 SrBr2 + ZrI4
Formation energies (eV): SrI2 -5.885; ZrBr4 -7.223; SrBr2 -7.359; ZrI4 -5.165.
ΔE = 2×(-7.359) + 1×(-5.165) − 2×(-5.885) − 1×(-7.223) ≈ -0.89 ± 0.08 eV

6 RbCl + Sc2O3 → 3 Rb2O + 2 ScCl3
Formation energies (eV): RbCl -4.5193; Sc2O3 -19.9254; Rb2O -3.3577; ScCl3 -9.8563.
ΔE = 3×(-3.3577) + 2×(-9.8563) − 6×(-4.5193) − 1×(-19.9254) ≈ 17.26 ± 0.3 eV

Sc2Te3 + 2 LaBr3 → 2 ScBr3 + La2Te3
Formation energies (eV): Sc2Te3 -7.16; LaBr3 -9.17; ScBr3 -7.37; La2Te3 -9.14.
ΔE = 2×(-7.37) + 1×(-9.14) − 1×(-7.16) − 2×(-9.17) = 1.62 ± 0.4 eV

2 Li3N + Al2Se3 → 3 Li2Se + 2 AlN
Formation energies (eV): Li3N -1.74; Al2Se3 -5.27; Li2Se -4.36; AlN -3.26.
ΔE = 3×(-4.36) + 2×(-3.26) − 2×(-1.74) − 1×(-5.27) = -10.85 ± 0.4 eV